Crystal structures (calculated, machine-learned potential, ±1.2 kcal/mol per atom)

### CaPdHg2
Space group R3m (No. 160), 12 atoms in the conventional cell
Cell: a = 4.687 Å, c = 14.238 Å
Ca ×3 at 0.6667 0.3333 0.2001
Hg ×3 at 0.6667 0.3333 0.9822
Hg ×3 at 0.3333 0.6667 0.0822
Pd ×3 at 0.0000 0.0000 0.0689
Volume 90.3 Å³ per formula unit, formation energy -44 kcal/mol

---

### Mg4VN4
Space group P-1 (No. 2), 18 atoms in the conventional cell
Cell: a = 5.346 Å, b = 5.391 Å, c = 8.133 Å, α = 84.57 °, β = 71.66 °, γ = 69.59 °
Mg ×2 at 0.8305 0.7222 0.7963
Mg ×2 at 0.2472 0.7479 0.0010
Mg ×2 at 0.0518 0.7344 0.4229
Mg ×2 at 0.5291 0.2660 0.4090
V ×2 at 0.6003 0.7410 0.2317
N ×2 at 0.3098 0.9944 0.3877
N ×2 at 0.8141 0.8412 0.0349
N ×2 at 0.4136 0.5094 0.1968
N ×2 at 0.1966 0.4947 0.6216
Volume 104.2 Å³ per formula unit, formation energy -183 kcal/mol

---

### Eu3TaO7
Space group Cmcm (No. 63), 44 atoms in the conventional cell
Cell: a = 7.452 Å, b = 10.620 Å, c = 7.567 Å
Eu ×8 at 0.2341 0.2334 0.2500
Eu ×4 at 0.5000 0.0000 0.0000
Ta ×4 at 0.0000 0.0000 0.0000
O ×4 at 0.5000 0.8638 0.2500
O ×4 at 0.5000 0.5603 0.2500
O ×16 at 0.8043 0.8763 0.0294
O ×4 at 0.5000 0.1285 0.2500
Volume 149.7 Å³ per formula unit, formation energy -876 kcal/mol

---

### MgHo2S4
Space group Pnma (No. 62), 28 atoms in the conventional cell
Cell: a = 13.369 Å, b = 7.821 Å, c = 6.450 Å
Ho ×4 at 0.5000 0.0000 0.5000
Ho ×4 at 0.7290 0.7500 0.9903
Mg ×4 at 0.5979 0.2500 0.9200
S ×8 at 0.6711 0.0089 0.7332
S ×4 at 0.5687 0.7500 0.2436
S ×4 at 0.5908 0.2500 0.2874
Volume 168.6 Å³ per formula unit, formation energy -352 kcal/mol

---

### YCoB4
Space group Pbam (No. 55), 24 atoms in the conventional cell
Cell: a = 5.882 Å, b = 11.393 Å, c = 3.378 Å
Y ×4 at 0.3721 0.1499 0.0000
Co ×4 at 0.3652 0.4107 0.0000
B ×4 at 0.1114 0.0462 0.5000
B ×4 at 0.1391 0.4676 0.5000
B ×4 at 0.0225 0.1906 0.5000
B ×4 at 0.2166 0.3158 0.5000
Volume 56.6 Å³ per formula unit, formation energy -87 kcal/mol

---

### IrTe
Space group P6_3/mmc (No. 194), 4 atoms in the conventional cell
Cell: a = 4.047 Å, c = 5.588 Å
Te ×2 at 0.3333 0.6667 0.2500
Ir ×2 at 0.0000 0.0000 0.0000
Volume 39.6 Å³ per formula unit, formation energy 4 kcal/mol

---

### MgMn6O10F2
Space group P1 (No. 1), 19 atoms in the conventional cell
Cell: a = 5.611 Å, b = 5.777 Å, c = 7.316 Å, α = 106.86 °, β = 98.63 °, γ = 113.57 °
Mg ×1 at 0.3340 0.5010 0.3315
Mn ×1 at 0.3262 0.5235 0.8444
Mn ×1 at 0.6698 0.0201 0.6758
Mn ×1 at 0.3342 0.9868 0.3186
Mn ×1 at 0.6878 0.4305 0.1159
Mn ×1 at 0.9709 0.5537 0.5372
Mn ×1 at 0.9908 0.9694 0.9740
O ×1 at 0.3535 0.6637 0.6332
O ×1 at 0.0510 0.6458 0.3071
O ×1 at 0.7580 0.1268 0.9519
O ×1 at 0.9303 0.8570 0.7143
O ×1 at 0.2509 0.8519 0.0501
O ×1 at 0.5821 0.8847 0.3872
O ×1 at 0.6028 0.3446 0.3472
O ×1 at 0.9534 0.3605 0.7024
O ×1 at 0.3030 0.3317 0.0277
O ×1 at 0.7041 0.6509 0.9658
F ×1 at 0.0683 0.1272 0.2746
F ×1 at 0.3790 0.1556 0.6003
Volume 198.2 Å³ per formula unit, formation energy -936 kcal/mol

---

### LiPTeO5
Space group Pnma (No. 62), 32 atoms in the conventional cell
Cell: a = 8.997 Å, b = 6.683 Å, c = 7.008 Å
Li ×4 at 0.0000 0.0000 0.0000
Te ×4 at 0.1473 0.2500 0.7160
P ×4 at 0.1248 0.7500 0.6356
O ×4 at 0.0274 0.2500 0.4641
O ×4 at 0.0224 0.7500 0.1435
O ×8 at 0.1323 0.5664 0.7681
O ×4 at 0.2442 0.2500 0.9991
Volume 105.3 Å³ per formula unit, formation energy -365 kcal/mol